Crystal structures (computed, from a machine-learned potential, ±3 kJ/mol per atom)

Ag25Bi3O18
Space group P-3 (No. 147), 46 atoms in the conventional cell
Cell: a = 11.529 Å, c = 6.201 Å
Ag ×6 at 0.0572 0.3091 0.8433; neighbours 2 O at 2.13–2.16 Å
Ag ×6 at 0.7685 0.2512 0.7526; neighbours 2 O at 2.09 Å
Ag ×3 at 0.5000 0.0000 0.0000; neighbours 2 O at 2.09 Å
Ag ×1 at 0.0000 0.0000 0.5000; neighbours 6 O at 2.52 Å
Ag ×6 at 0.9869 0.2491 0.3492; neighbours 2 O at 2.11–2.13 Å
Ag ×3 at 0.5000 0.5000 0.5000; neighbours 2 O at 2.07 Å
Bi ×1 at 0.0000 0.0000 0.0000; neighbours 6 O at 2.12 Å
Bi ×2 at 0.6667 0.3333 0.2691; neighbours 6 O at 2.20–2.49 Å
O ×6 at 0.6725 0.1854 0.0527; neighbours 3 Ag at 2.09–2.16 Å, 1 Bi at 2.20 Å
O ×6 at 0.9293 0.0996 0.7980; neighbours 1 Bi at 2.12 Å, 3 Ag at 2.13–2.52 Å
O ×6 at 0.8471 0.3068 0.4416; neighbours 3 Ag at 2.07–2.11 Å, 1 Bi at 2.49 Å
Volume 713.8 Å³ per formula unit, formation energy -1391 kJ/mol

Rb2LiPdF6
Space group I4/mmm (No. 139), 20 atoms in the conventional cell
Cell: a = 5.812 Å, c = 8.276 Å
Rb ×4 at 0.0000 0.5000 0.2500; neighbours 12 F at 2.91 Å
Li ×2 at 0.0000 0.0000 0.5000; neighbours 6 F at 1.96–2.16 Å
Pd ×2 at 0.5000 0.5000 0.5000; neighbours 6 F at 1.95–2.18 Å
F ×4 at 0.0000 0.0000 0.2631; neighbours 1 Li at 1.96 Å, 1 Pd at 2.18 Å, 4 Rb at 2.91 Å
F ×8 at 0.7631 0.7631 0.0000; neighbours 1 Pd at 1.95 Å, 1 Li at 2.16 Å, 4 Rb at 2.92 Å
Volume 139.8 Å³ per formula unit, formation energy -2351 kJ/mol
Same arrangement of atoms: K2LiRuF6, Rb2NaRuF6, Sr2CuWO6, Sr2SnVO6

SiO2
Space group Imma (No. 74), 216 atoms in the conventional cell
Cell: a = 14.728 Å, b = 18.779 Å, c = 14.067 Å
Si ×16 at 0.3960 0.8319 0.0275; neighbours 4 O at 1.60 Å
Si ×16 at 0.2387 0.9238 0.9495; neighbours 4 O at 1.60 Å
Si ×16 at 0.8924 0.1688 0.9275; neighbours 4 O at 1.60 Å
Si ×8 at 0.2500 0.9823 0.7500; neighbours 4 O at 1.60 Å
Si ×16 at 0.1050 0.3994 0.7279; neighbours 4 O at 1.60 Å
O ×8 at 0.0000 0.1520 0.5002; neighbours 2 Si at 1.61 Å
O ×16 at 0.1671 0.3822 0.4639; neighbours 2 Si at 1.60 Å
O ×8 at 0.0000 0.4228 0.7346; neighbours 2 Si at 1.61 Å
O ×16 at 0.1199 0.1531 0.6390; neighbours 2 Si at 1.61 Å
O ×16 at 0.1353 0.1416 0.8229; neighbours 2 Si at 1.61 Å
O ×16 at 0.2806 0.9333 0.6622; neighbours 2 Si at 1.60 Å
O ×8 at 0.0000 0.1627 0.9413; neighbours 2 Si at 1.60 Å
O ×16 at 0.1561 0.3791 0.0063; neighbours 2 Si at 1.60 Å
O ×8 at 0.8603 0.2500 0.9396; neighbours 2 Si at 1.61 Å
O ×8 at 0.2448 0.5000 0.0000; neighbours 2 Si at 1.60 Å
O ×8 at 0.1282 0.7500 0.4934; neighbours 2 Si at 1.61 Å
O ×16 at 0.3337 0.4693 0.7852; neighbours 2 Si at 1.60 Å
Volume 54.0 Å³ per formula unit, formation energy -913 kJ/mol


Crystal structures (±0.05 eV/atom)

### MgTi4S8
Space group R-3m (No. 166), 39 atoms in the conventional cell
Cell: a = 6.986 Å, c = 16.947 Å
Mg ×3 at 0.3333 0.6667 0.6667; neighbours 6 S at 2.50 Å
Ti ×9 at 0.5000 0.5000 0.0000; neighbours 6 S at 2.43–2.45 Å
Ti ×3 at 0.6667 0.3333 0.8333; neighbours 6 S at 2.43 Å
S ×6 at 0.6667 0.3333 0.5863; neighbours 3 Ti at 2.43 Å
S ×18 at 0.8303 0.6605 0.9161; neighbours 3 Ti at 2.43–2.45 Å, 1 Mg at 2.50 Å
Volume 238.8 Å³ per formula unit, formation energy -1.502 eV/atom
Same arrangement of atoms: MgCo4S8, ZnNi4S8, ZnFe4S8, ZnTi4S8

### Ba6Ge5N2
Space group Pmmn (No. 59), 26 atoms in the conventional cell, origin choice 2
Cell: a = 4.165 Å, b = 18.767 Å, c = 9.543 Å
Ba ×2 at 0.2500 0.2500 0.7473; neighbours 6 Ge at 3.35–3.61 Å, 10 Ba at 4.16–4.87 Å
Ba ×4 at 0.2500 0.4344 0.3890; neighbours 1 N at 2.59 Å, 6 Ge at 3.42–3.56 Å, 1 Ba at 4.87 Å
Ba ×4 at 0.2500 0.8906 0.9639; neighbours 2 N at 2.89 Å, 4 Ge at 3.48–3.68 Å, 2 Ba at 4.35 Å
Ba ×2 at 0.2500 0.7500 0.6502; neighbours 4 N at 2.90 Å, 2 Ge at 3.80 Å, 2 Ba at 4.33 Å
Ge ×4 at 0.2500 0.0577 0.7618; neighbours 2 Ge at 2.59 Å, 7 Ba at 3.43–3.68 Å
Ge ×4 at 0.7500 0.1185 0.6529; neighbours 2 Ge at 2.59 Å, 7 Ba at 3.35–3.80 Å
Ge ×2 at 0.7500 0.7500 0.9085; neighbours 2 N at 1.89 Å
N ×4 at 0.2500 0.1693 0.2103; neighbours 1 Ge at 1.89 Å, 5 Ba at 2.59–2.90 Å
Volume 372.9 Å³ per formula unit, formation energy -0.691 eV/atom